## Relaxed crystal structure (computed, ±0.7 kcal/mol per atom)

GdB6O12
Space group R3c (No. 161), 114 atoms in the conventional cell
Cell: a = 8.458 Å, c = 20.769 Å
Gd ×6 at 0.3333 0.6667 0.1697; neighbours 9 O at 2.37–2.44 Å
B ×18 at 0.9983 0.7109 0.0843; neighbours 4 O at 1.43–1.49 Å
B ×18 at 0.0954 0.6775 0.3012; neighbours 3 O at 1.35–1.38 Å
O ×18 at 0.4041 0.4830 0.0980; neighbours 1 B at 1.47 Å, 1 Gd at 2.43 Å
O ×18 at 0.9334 0.6863 0.0175; neighbours 2 B at 1.37–1.47 Å, 1 Gd at 2.44 Å
O ×18 at 0.4671 0.8907 0.2515; neighbours 2 B at 1.38–1.49 Å, 1 Gd at 2.37 Å
O ×18 at 0.8595 0.6644 0.1320; neighbours 2 B at 1.35–1.43 Å
Volume 214.5 Å³ per formula unit, formation energy -1073 kcal/mol
Same arrangement of atoms: YB6O12, HoB6O12

## Relaxed crystal structures (±0.05 eV per atom)

### YCoC
Space group P4/mmm (No. 123), 3 atoms in the conventional cell
Cell: a = 3.535 Å, c = 3.646 Å
Y ×1 at 0.0000 0.0000 0.0000
Co ×1 at 0.5000 0.5000 0.5000
C ×1 at 0.5000 0.5000 0.0000
Volume 45.6 Å³ per formula unit, formation energy -1.05 eV per formula unit
Same arrangement of atoms: ErCoC, TmCoC

### Li7Fe3Si2O12
Space group C2/m (No. 12), 48 atoms in the conventional cell
Cell: a = 4.887 Å, b = 8.464 Å, c = 9.640 Å, β = 99.72 °
Li ×4 at 0.2457 0.5000 0.2567
Li ×8 at 0.2443 0.6633 0.7432
Li ×2 at 0.0000 0.5000 0.5000
Fe ×2 at 0.5000 0.5000 0.0000
Fe ×4 at 0.0000 0.6670 0.0000
Si ×4 at 0.0000 0.8333 0.5000
O ×4 at 0.4079 0.5000 0.6030
O ×8 at 0.1524 0.6868 0.3969
O ×8 at 0.8729 0.1664 0.1197
O ×4 at 0.1253 0.5000 0.8776
Volume 196.5 Å³ per formula unit, formation energy -56.27 eV per formula unit

### Zr2NiGa3
Space group Cm (No. 8), 12 atoms in the conventional cell
Cell: a = 9.759 Å, b = 4.146 Å, c = 6.517 Å, β = 131.32 °
Zr ×2 at 0.4645 0.0000 0.7215
Zr ×2 at 0.5411 0.0000 0.2955
Ga ×2 at 0.6467 0.5000 0.6719
Ga ×2 at 0.1779 0.0000 0.1430
Ga ×2 at 0.8379 0.0000 0.8922
Ni ×2 at 0.3317 0.5000 0.2759
Volume 99.0 Å³ per formula unit, formation energy -4.06 eV per formula unit

### Co6OF11
Space group C2 (No. 5), 36 atoms in the conventional cell
Cell: a = 9.146 Å, b = 6.505 Å, c = 7.334 Å, β = 111.04 °
Co ×4 at 0.1613 0.5029 0.1621
Co ×4 at 0.1676 0.5036 0.6666
Co ×2 at 0.0000 0.0051 0.5000
Co ×2 at 0.0000 0.9692 0.0000
O ×2 at 0.0000 0.7021 0.0000
F ×4 at 0.1689 0.8085 0.6666
F ×4 at 0.0640 0.4999 0.3689
F ×4 at 0.4027 0.5047 0.7070
F ×4 at 0.7284 0.5015 0.0340
F ×4 at 0.1699 0.1990 0.6651
F ×2 at 0.0000 0.2833 0.0000
Volume 203.6 Å³ per formula unit, formation energy -39.29 eV per formula unit

### Li3Ti2Ge3O12
Space group P1 (No. 1), 80 atoms in the conventional cell
Cell: a = 10.259 Å, b = 10.430 Å, c = 10.480 Å, α = 109.75 °, β = 109.15 °, γ = 108.67 °
Li: neighbours 3 to 6 O at 1.98–2.44 Å
Ti: neighbours 6 O at 1.79–2.33 Å
Ge: neighbours 4 O at 1.72–1.87 Å
O: neighbours 1 Ge at 1.72–1.87 Å, 1 Ti at 1.79–2.33 Å, 0 to 2 Li at 1.98–2.44 Å, 0 to 1 O at 1.47 Å
Volume 218.0 Å³ per formula unit, formation energy -46.99 eV per formula unit

### CuPr3SiS7
Space group P6_3 (No. 173), 24 atoms in the conventional cell
Cell: a = 10.119 Å, c = 5.708 Å
Pr ×6 at 0.3572 0.2327 0.2322
Cu ×2 at 0.0000 0.0000 0.7088
Si ×2 at 0.3333 0.6667 0.3178
S ×6 at 0.8882 0.4121 0.9605
S ×2 at 0.3333 0.6667 0.9513
S ×6 at 0.2533 0.1660 0.7204
Volume 253.1 Å³ per formula unit, formation energy -22.20 eV per formula unit
Same arrangement of atoms: CuTb3GeSe7, CuPr3GeS7, CuPr3GeSe7, AgPr3SiS7